Crystal structures (calculated, from a machine-learned potential, ±0.03 eV per atom)

WOF4
Space group I4 (No. 79), 12 atoms in the conventional cell
Cell: a = 6.384 Å, c = 3.997 Å
W ×2 at 0.0000 0.0000 0.9910
O ×2 at 0.5000 0.5000 0.0645
F ×8 at 0.9150 0.2700 0.0765
Volume 81.4 Å³ per formula unit, formation energy -15.61 eV per formula unit

WOF4
Space group P2_1/c (No. 14), 48 atoms in the conventional cell
Cell: a = 5.410 Å, b = 16.697 Å, c = 7.716 Å, β = 92.08 °
W ×4 at 0.7448 0.1420 0.5127
W ×4 at 0.7325 0.6100 0.5979
O ×4 at 0.8934 0.9258 0.9344
O ×4 at 0.5605 0.3619 0.8345
F ×4 at 0.0070 0.6507 0.7431
F ×4 at 0.9540 0.8727 0.5815
F ×4 at 0.7947 0.2508 0.5359
F ×4 at 0.7337 0.0384 0.5928
F ×4 at 0.7487 0.5258 0.7518
F ×4 at 0.6977 0.7156 0.5335
F ×4 at 0.5817 0.0828 0.9762
F ×4 at 0.4911 0.1596 0.6828
Volume 87.1 Å³ per formula unit, formation energy -15.58 eV per formula unit

WO2F2
Space group Cmcm (No. 63), 20 atoms in the conventional cell
Cell: a = 5.465 Å, b = 5.517 Å, c = 8.414 Å
W ×4 at 0.0000 0.3250 0.2500
O ×8 at 0.2472 0.4764 0.7500
F ×8 at 0.0000 0.2475 0.0358
Volume 63.4 Å³ per formula unit, formation energy -12.33 eV per formula unit

W5O4F22
Space group I4_1/a (No. 88), 124 atoms in the conventional cell, origin choice 2
Cell: a = 9.787 Å, c = 19.051 Å
W ×16 at 0.7092 0.4826 0.0978
W ×4 at 0.0000 0.7500 0.8750
O ×16 at 0.0935 0.4186 0.1278
F ×16 at 0.5894 0.4311 0.1668
F ×16 at 0.2871 0.4193 0.2205
F ×16 at 0.3465 0.4553 0.0891
F ×16 at 0.5980 0.6241 0.0717
F ×16 at 0.1192 0.6267 0.2145
F ×8 at 0.0000 0.7500 0.7786
Volume 456.2 Å³ per formula unit, formation energy -79.02 eV per formula unit